# Crystal structure (calculated, ±0.03 eV/atom)

ErI3O11
Space group P-1 (No. 2), 30 atoms in the conventional cell
Cell: a = 7.041 Å, b = 7.425 Å, c = 10.443 Å, α = 94.58 °, β = 105.73 °, γ = 112.32 °
Er ×2 at 0.1026 0.9294 0.2913; neighbours 8 O at 2.28–2.58 Å
I ×2 at 0.7158 0.1342 0.3359; neighbours 3 O at 1.79–1.82 Å
I ×2 at 0.3218 0.3646 0.5837; neighbours 3 O at 1.80–1.82 Å
I ×2 at 0.2628 0.2350 0.0444; neighbours 3 O at 1.78–1.82 Å
O ×2 at 0.7683 0.2728 0.0679
O ×2 at 0.7019 0.0421 0.4880; neighbours 1 I at 1.79 Å, 1 Er at 2.29 Å
O ×2 at 0.0707 0.1286 0.1336; neighbours 1 I at 1.82 Å, 1 Er at 2.32 Å
O ×2 at 0.6123 0.3922 0.4581; neighbours 1 I at 1.81 Å
O ×2 at 0.4269 0.0387 0.2446; neighbours 1 I at 1.81 Å, 1 Er at 2.32 Å
O ×2 at 0.0885 0.2948 0.9099; neighbours 1 I at 1.80 Å, 1 Er at 2.28 Å
O ×2 at 0.1377 0.2171 0.4164; neighbours 1 I at 1.82 Å, 1 Er at 2.30 Å
O ×2 at 0.2413 0.0656 0.7462; neighbours 1 I at 1.82 Å, 1 Er at 2.36 Å
O ×2 at 0.1065 0.3553 0.6486; neighbours 1 I at 1.80 Å, 1 Er at 2.32 Å
O ×2 at 0.4361 0.4738 0.1513; neighbours 1 I at 1.78 Å
O ×2 at 0.1774 0.6160 0.2738; neighbours 1 Er at 2.58 Å
Volume 237.9 Å³ per formula unit, formation energy −0.599 eV/atom